Isostructural MnQ, Q = O, Se and Te, Fm-3m (No. 225) (computed, from a machine-learned potential, ±0.7 kcal/mol per atom)

compound: MnO, MnSe, MnTe
a (Å): 4.422, 5.441, 5.836
Q–Mn distance (Å): 2.21, 2.72, 2.92
formation energy from the elements (kcal/mol): -94, -44, -26

Isostructural TMn2, T = Gd, Tb, Dy and Ho, Fd-3m (No. 227) (±5 kJ/mol per atom)

GdMn2: a 7.742 Å; volume per formula unit 58.0 Å³; T–Mn distance 3.21 Å; formation energy from the elements 2 kJ/mol. TbMn2: a 7.667 Å; volume per formula unit 56.3 Å³; T–Mn distance 3.18 Å; formation energy from the elements -3 kJ/mol. DyMn2: a 7.614 Å; volume per formula unit 55.2 Å³; T–Mn distance 3.16 Å; formation energy from the elements -6 kJ/mol. HoMn2: a 7.576 Å; volume per formula unit 54.3 Å³; T–Mn distance 3.14 Å; formation energy from the elements -7 kJ/mol.

Relaxed crystal structures (±0.03 eV per atom)

LiMn8O16
Space group Pmmn (No. 59), 50 atoms in the conventional cell, origin choice 2
Cell: a = 5.704 Å, b = 11.397 Å, c = 8.057 Å
Li ×2 at 0.7500 0.2500 0.8740; neighbours 4 O at 1.92 Å
Mn ×4 at 0.0000 0.0000 0.0000; neighbours 6 O at 1.91 Å
Mn ×4 at 0.2500 0.1230 0.7495; neighbours 6 O at 1.89–1.94 Å
Mn ×4 at 0.4988 0.2500 0.4988; neighbours 6 O at 1.89–1.92 Å
Mn ×4 at 0.7500 0.1249 0.2531; neighbours 6 O at 1.89–1.94 Å
O ×4 at 0.7500 0.1130 0.0132; neighbours 1 Li at 1.92 Å, 3 Mn at 1.92 Å
O ×8 at 0.0283 0.0004 0.7630; neighbours 3 Mn at 1.89–1.92 Å
O ×4 at 0.0252 0.2500 0.7370; neighbours 1 Li at 1.92 Å, 3 Mn at 1.92 Å
O ×4 at 0.2500 0.1111 0.9849; neighbours 3 Mn at 1.90 Å
O ×4 at 0.2500 0.3607 0.5134; neighbours 3 Mn at 1.90 Å
O ×4 at 0.5279 0.2500 0.2647; neighbours 3 Mn at 1.89–1.91 Å
O ×4 at 0.7500 0.1390 0.4870; neighbours 3 Mn at 1.89–1.91 Å
Volume 261.9 Å³ per formula unit, formation energy -46.24 eV per formula unit

Li2Mn3O6
Space group P1 (No. 1), 22 atoms in the conventional cell
Cell: a = 4.961 Å, b = 4.968 Å, c = 9.901 Å, α = 93.86 °, β = 92.01 °, γ = 116.04 °
Li ×1 at 0.6262 0.3323 0.2579; neighbours 5 O at 2.04–2.13 Å
Li ×1 at 0.9161 0.3294 0.7576; neighbours 5 O at 1.97–2.34 Å
Li ×1 at 0.2810 0.6700 0.2581; neighbours 5 O at 2.07–2.12 Å
Li ×1 at 0.5959 0.6953 0.7592; neighbours 5 O at 1.98–2.22 Å
Mn ×1 at 0.0101 0.4194 0.4952; neighbours 6 O at 1.88–2.24 Å, 1 Mn at 2.80 Å
Mn ×1 at 0.9398 0.0787 0.0121; neighbours 6 O at 1.89–2.34 Å, 1 Mn at 2.81 Å
Mn ×1 at 0.3463 0.0846 0.5058; neighbours 6 O at 1.90–2.26 Å, 1 Mn at 2.80 Å
Mn ×1 at 0.2799 0.7489 0.9914; neighbours 6 O at 1.89–2.27 Å, 1 Mn at 2.80 Å
Mn ×1 at 0.6072 0.4122 0.9966; neighbours 6 O at 1.88–1.94 Å, 2 Mn at 2.80 Å
Mn ×1 at 0.6801 0.7536 0.4947; neighbours 6 O at 1.87–1.94 Å, 2 Mn at 2.80 Å
O ×1 at 0.9241 0.4106 0.1112; neighbours 3 Mn at 1.89–2.27 Å, 2 Li at 2.04–2.12 Å
O ×1 at 0.0097 0.0989 0.5939; neighbours 3 Mn at 1.92–1.94 Å, 1 Li at 2.10 Å
O ×1 at 0.9612 0.6918 0.3864; neighbours 3 Mn at 1.88–2.26 Å, 2 Li at 2.10–2.12 Å
O ×1 at 0.3458 0.4096 0.3987; neighbours 3 Mn at 1.94–1.99 Å, 2 Li at 2.07–2.13 Å
O ×1 at 0.9103 0.7176 0.9032; neighbours 3 Mn at 1.92–1.97 Å, 2 Li at 2.04–2.34 Å
O ×1 at 0.2948 0.4278 0.8837; neighbours 3 Mn at 1.89–2.34 Å, 2 Li at 2.03–2.07 Å
O ×1 at 0.3106 0.1080 0.0954; neighbours 3 Mn at 1.93 Å, 1 Li at 2.08 Å
O ×1 at 0.3996 0.7940 0.6057; neighbours 3 Mn at 1.87–2.19 Å, 1 Li at 1.98 Å
O ×1 at 0.7275 0.4780 0.6073; neighbours 3 Mn at 1.91–2.18 Å, 2 Li at 2.07 Å
O ×1 at 0.6135 0.0251 0.3882; neighbours 3 Mn at 1.90–2.24 Å, 2 Li at 2.05–2.12 Å
O ×1 at 0.6420 0.0951 0.8909; neighbours 3 Mn at 1.90–2.20 Å, 2 Li at 1.97–2.22 Å
O ×1 at 0.5783 0.7192 0.1069; neighbours 3 Mn at 1.88–2.20 Å, 1 Li at 2.09 Å
Volume 109.1 Å³ per formula unit, formation energy -22.83 eV per formula unit

LiMn3O6
Space group C2 (No. 5), 40 atoms in the conventional cell
Cell: a = 8.507 Å, b = 5.083 Å, c = 10.296 Å, β = 102.64 °
Li ×2 at 0.5000 0.7820 0.5000; neighbours 4 O at 2.02 Å
Li ×2 at 0.5000 0.0422 0.0000; neighbours 4 O at 2.01 Å
Mn ×4 at 0.3338 0.9113 0.7452; neighbours 6 O at 1.87–1.93 Å
Mn ×4 at 0.3314 0.9150 0.2455; neighbours 6 O at 1.88–1.94 Å
Mn ×4 at 0.0009 0.9135 0.7502; neighbours 6 O at 1.91–2.18 Å
O ×4 at 0.8082 0.0817 0.6559; neighbours 3 Mn at 1.90–1.92 Å
O ×4 at 0.6384 0.2344 0.1541; neighbours 3 Mn at 1.93 Å, 1 Li at 2.01 Å
O ×4 at 0.6937 0.2452 0.8442; neighbours 3 Mn at 1.91–1.93 Å
O ×4 at 0.4763 0.0391 0.6446; neighbours 3 Mn at 1.87–2.18 Å, 1 Li at 2.02 Å
O ×4 at 0.5253 0.7881 0.8555; neighbours 3 Mn at 1.88–2.18 Å, 1 Li at 2.02 Å
O ×4 at 0.8583 0.0912 0.3462; neighbours 3 Mn at 1.93 Å, 1 Li at 2.02 Å
Volume 108.6 Å³ per formula unit, formation energy -19.55 eV per formula unit

Li4Mn3O7
Space group C2/m (No. 12), 56 atoms in the conventional cell
Cell: a = 19.289 Å, b = 2.807 Å, c = 9.644 Å, β = 110.50 °
Li ×4 at 0.0693 0.5000 0.2816; neighbours 6 O at 1.98–2.17 Å
Li ×4 at 0.3721 0.5000 0.4565; neighbours 5 O at 2.03–2.12 Å
Li ×4 at 0.2008 0.5000 0.8289; neighbours 5 O at 2.00–2.06 Å
Li ×2 at 0.0000 0.0000 0.0000; neighbours 6 O at 2.11 Å
Li ×2 at 0.5000 0.0000 0.5000; neighbours 6 O at 2.04–2.06 Å
Mn ×4 at 0.4394 0.5000 0.2356; neighbours 6 O at 1.78–2.12 Å, 2 Mn at 2.81 Å
Mn ×4 at 0.2144 0.0000 0.3526; neighbours 6 O at 1.92–2.27 Å, 2 Mn at 2.81 Å
Mn ×4 at 0.3595 0.0000 0.9435; neighbours 6 O at 1.91–2.27 Å, 2 Mn at 2.81 Å
O ×4 at 0.4660 0.0000 0.1268; neighbours 3 Mn at 1.93–2.19 Å, 3 Li at 2.03–2.11 Å
O ×4 at 0.2479 0.5000 0.2547; neighbours 3 Mn at 1.92–2.27 Å, 2 Li at 2.04 Å
O ×4 at 0.0284 0.0000 0.3762; neighbours 1 Mn at 1.78 Å, 5 Li at 1.98–2.04 Å
O ×4 at 0.3207 0.0000 0.5519; neighbours 3 Mn at 1.93–2.27 Å, 3 Li at 2.11–2.17 Å
O ×4 at 0.0984 0.5000 0.6776; neighbours 2 Mn at 1.91 Å, 4 Li at 2.00–2.12 Å
O ×4 at 0.3905 0.5000 0.8434; neighbours 3 Mn at 1.91–2.23 Å, 3 Li at 2.12–2.16 Å
O ×4 at 0.1634 0.0000 0.9421; neighbours 3 Mn at 1.93–2.12 Å, 2 Li at 2.06 Å
Volume 122.3 Å³ per formula unit, formation energy -30.44 eV per formula unit

Li3Mn2O4 polymorphs (±7 meV/atom)

A) C2, 89.7 Å³ per formula unit, energy above the lowest 15 meV/atom; a = 7.949 Å, b = 7.933 Å, c = 6.925 Å, β = 124.8 °
   Li: 4 O at 1.84–2.32 Å
   Mn: 5 O at 1.92–2.24 Å, 0 to 1 Mn at 2.81 Å
   O: 2 to 4 Li at 1.84–2.32 Å, 2 to 3 Mn at 1.92–2.24 Å

B) P1, 85.7 Å³ per formula unit, energy above the lowest 0 meV/atom; a = 5.646 Å, b = 5.681 Å, c = 6.643 Å, α = 114.7 °, β = 114.3 °, γ = 91.4 °
   Li: 4 to 5 O at 1.86–2.37 Å
   Mn: 4 to 5 O at 1.88–2.32 Å, 0 to 1 Mn at 2.82 Å
   O: 3 to 4 Li at 1.86–2.37 Å, 2 to 3 Mn at 1.88–2.32 Å

C) C2/c, 79.1 Å³ per formula unit, energy above the lowest 96 meV/atom; a = 8.303 Å, b = 8.337 Å, c = 6.167 Å, β = 132.2 °
   Li: 4 to 6 O at 1.86–2.29 Å
   Mn: 6 O at 1.95–2.42 Å
   O: 4 Li at 1.86–2.29 Å, 3 Mn at 1.95–2.42 Å

Relaxed crystal structure (±0.7 kcal/mol per atom)

LiMn2O4
Space group C2 (No. 5), 252 atoms in the conventional cell
Cell: a = 19.061 Å, b = 17.100 Å, c = 8.516 Å, β = 116.38 °
Li: neighbours 4 O at 1.89–2.05 Å
Mn: neighbours 6 O at 1.85–2.19 Å, 0 to 1 Mn at 2.78–2.82 Å
O: neighbours 3 Mn at 1.85–2.19 Å, 1 Li at 1.89–2.05 Å
Volume 69.1 Å³ per formula unit, formation energy -337 kcal/mol

Relaxed crystal structures

Li6Mn5O12
Space group C2 (No. 5), 46 atoms in the conventional cell
Cell: a = 5.056 Å, b = 8.485 Å, c = 9.382 Å, β = 98.45 °
Li ×2 at 0.0000 0.7422 0.0000; neighbours 6 O at 1.98–2.21 Å
Li ×4 at 0.7653 0.5881 0.7658; neighbours 6 O at 1.96–2.37 Å
Li ×4 at 0.7334 0.4119 0.2380; neighbours 6 O at 1.94–2.40 Å
Li ×2 at 0.0000 0.0745 0.0000; neighbours 6 O at 2.06–2.08 Å
Mn ×2 at 0.0000 0.9300 0.5000; neighbours 6 O at 1.89–1.93 Å
Mn ×2 at 0.0000 0.5850 0.5000; neighbours 6 O at 1.86–1.96 Å
Mn ×4 at 0.7668 0.2468 0.7557; neighbours 6 O at 1.85–2.20 Å
Mn ×2 at 0.0000 0.4191 0.0000; neighbours 6 O at 1.86–1.98 Å
O ×4 at 0.9266 0.7602 0.6239; neighbours 3 Mn at 1.92–1.97 Å, 2 Li at 2.07–2.21 Å
O ×4 at 0.6581 0.5777 0.3814; neighbours 3 Mn at 1.91–2.00 Å, 2 Li at 2.02–2.37 Å
O ×4 at 0.8765 0.5707 0.1180; neighbours 2 Mn at 1.86–2.10 Å, 4 Li at 1.96–2.06 Å
O ×4 at 0.6610 0.4037 0.8782; neighbours 2 Mn at 1.89–1.92 Å, 4 Li at 2.00–2.13 Å
O ×4 at 0.8426 0.4401 0.6106; neighbours 3 Mn at 1.86–2.20 Å, 2 Li at 2.00–2.40 Å
O ×4 at 0.9008 0.2538 0.1309; neighbours 2 Mn at 1.85–1.98 Å, 4 Li at 1.94–2.21 Å
Volume 199.1 Å³ per formula unit, formation energy -1127 kcal/mol

Li3MnO4
Space group I-43m (No. 217), 64 atoms in the conventional cell
Cell: a = 8.035 Å
Li ×24 at 0.8735 0.1265 0.6179; neighbours 6 O at 2.01–2.18 Å
Mn ×8 at 0.3646 0.3646 0.3646; neighbours 6 O at 1.76–2.00 Å
O ×8 at 0.6119 0.6119 0.6119; neighbours 3 Mn at 2.00 Å, 3 Li at 2.18 Å
O ×24 at 0.3533 0.8786 0.1214; neighbours 1 Mn at 1.76 Å, 5 Li at 2.01–2.13 Å
Volume 64.8 Å³ per formula unit, formation energy -362 kcal/mol
Same arrangement of atoms: Li3FeO4, Li3NbO4, Li3NbS4

Li9Mn7O16
Space group P-1 (No. 2), 32 atoms in the conventional cell
Cell: a = 5.235 Å, b = 7.665 Å, c = 7.710 Å, α = 93.59 °, β = 106.64 °, γ = 106.40 °
Li ×2 at 0.5198 0.3657 0.6042; neighbours 5 O at 1.99–2.16 Å
Li ×2 at 0.5102 0.2598 0.2612; neighbours 6 O at 2.03–2.21 Å
Li ×2 at 0.5107 0.1155 0.8631; neighbours 5 O at 2.03–2.11 Å
Li ×1 at 0.5000 0.0000 0.5000; neighbours 6 O at 1.99–2.24 Å
Li ×1 at 0.5000 0.5000 0.0000; neighbours 6 O at 2.02–2.15 Å
Li ×1 at 0.0000 0.5000 0.5000; neighbours 6 O at 2.00–2.26 Å
Mn ×2 at 0.9920 0.2544 0.7472; neighbours 6 O at 1.86–2.23 Å
Mn ×2 at 0.9941 0.1308 0.3802; neighbours 6 O at 1.92–2.31 Å, 2 Mn at 2.79–2.81 Å
Mn ×1 at 0.0000 0.0000 0.0000; neighbours 6 O at 1.90–2.26 Å
Mn ×2 at 0.0026 0.6222 0.8705; neighbours 6 O at 1.87–2.01 Å, 1 Mn at 2.79 Å
O ×2 at 0.2070 0.5069 0.7663; neighbours 2 Mn at 1.87–1.92 Å, 3 Li at 2.02–2.04 Å
O ×2 at 0.2350 0.3641 0.3599; neighbours 2 Mn at 1.88–1.92 Å, 4 Li at 2.04–2.26 Å
O ×2 at 0.2025 0.2541 0.0047; neighbours 3 Mn at 1.93–2.01 Å, 2 Li at 2.09–2.15 Å
O ×2 at 0.2313 0.1186 0.6193; neighbours 3 Mn at 1.93–2.22 Å, 3 Li at 2.03–2.24 Å
O ×2 at 0.2311 0.9891 0.2362; neighbours 3 Mn at 1.90–2.31 Å, 3 Li at 2.05–2.13 Å
O ×2 at 0.2358 0.8612 0.8642; neighbours 3 Mn at 1.91–2.26 Å, 3 Li at 2.07–2.21 Å
O ×2 at 0.2391 0.7509 0.4875; neighbours 2 Mn at 1.86–2.14 Å, 4 Li at 1.99–2.03 Å
O ×2 at 0.2357 0.6101 0.1115; neighbours 3 Mn at 1.90–2.23 Å, 3 Li at 2.11–2.16 Å
Volume 280.9 Å³ per formula unit, formation energy -1608 kcal/mol